MgXAg (P-62m), X = La, Ce, Nd, Sm, Tb and Ho (calculated, ±1.2 kcal/mol per atom)

compound  a (Å)  c (Å)  X–Ag distance (Å)  energy of formation (kcal/mol)
MgLaAg    7.928  4.273  3.20               −17
MgCeAg    7.888  4.201  3.17               −16
MgNdAg    7.774  4.197  3.14               −17
MgSmAg    7.708  4.206  3.13               −17
MgTbAg    7.654  4.117  3.09               −17
MgHoAg    7.610  4.092  3.08               −17

Crystal structure (±5 kJ/mol per atom)

### LiMg2Ag
Space group Fm-3m (No. 225), 16 atoms in the conventional cell
Cell: a = 6.624 Å
Li ×4 at 0.5000 0.5000 0.5000; neighbours 8 Mg at 2.87 Å, 6 Ag at 3.31 Å
Mg ×8 at 0.7500 0.7500 0.2500; neighbours 4 Ag at 2.87 Å, 4 Li at 2.87 Å, 6 Mg at 3.31 Å
Ag ×4 at 0.0000 0.0000 0.0000; neighbours 8 Mg at 2.87 Å, 6 Li at 3.31 Å
Volume 72.7 Å³ per formula unit, formation energy -67 kJ/mol
Same arrangement of atoms: TaTc2Sb, Sc2MnGe, Sc2OsZn, V2ReRu

MgTAg (P-62m), T = Pr, Dy, Er and Tm

MgPrAg: a 7.801 Å; c 4.218 Å; volume per formula unit 74.1 Å³; T–Ag distance 3.16 Å; formation energy -70 kJ/mol. MgDyAg: a 7.617 Å; c 4.125 Å; volume per formula unit 69.1 Å³; T–Ag distance 3.09 Å; formation energy -72 kJ/mol. MgErAg: a 7.593 Å; c 4.075 Å; volume per formula unit 67.8 Å³; T–Ag distance 3.07 Å; formation energy -72 kJ/mol. MgTmAg: a 7.551 Å; c 4.107 Å; volume per formula unit 67.6 Å³; T–Ag distance 3.07 Å; formation energy -71 kJ/mol.

Polymorphs of Ag2MgO4 (±1.1 kcal/mol)

a) P1, 85.9 Å³ per formula unit, relative energy 18.6 kcal/mol; a = 6.016 Å, b = 6.080 Å, c = 6.276 Å, α = 91.9 °, β = 118.6 °, γ = 116.2 °
   Mg: 4 to 6 O at 2.00–2.21 Å
   Ag: 4 to 6 O at 1.97–2.70 Å
   O: 2 to 4 Ag at 1.97–2.70 Å, 0 to 2 Mg at 2.00–2.21 Å
b) P-1, 92.4 Å³ per formula unit, relative energy 20.1 kcal/mol; a = 5.531 Å, b = 6.161 Å, c = 10.905 Å, α = 86.0 °, β = 87.4 °, γ = 85.8 °
   Mg: 5 O at 1.96–2.06 Å
   Ag: 4 to 6 O at 1.98–2.75 Å
   O: 1 to 2 Mg at 1.96–2.06 Å, 1 to 3 Ag at 1.98–2.75 Å, 0 to 1 O at 1.33–1.56 Å
c) P1, 79.6 Å³ per formula unit, relative energy 10.9 kcal/mol; a = 5.696 Å, b = 6.235 Å, c = 15.115 Å, α = 81.5 °, β = 88.5 °, γ = 64.3 °
   Mg: 6 to 8 O at 2.01–2.56 Å
   Ag: 4 to 6 O at 1.94–2.69 Å
   O: 2 to 3 Ag at 1.94–2.69 Å, 1 to 2 Mg at 2.01–2.56 Å
d) I4_1/amd, 91.8 Å³ per formula unit, relative energy 7.7 kcal/mol; a = 5.794 Å, c = 10.940 Å
   Mg: 4 O at 1.98 Å
   Ag: 4 O at 1.99 Å
   O: 1 Mg at 1.98 Å, 2 Ag at 1.99 Å
e) P-1, 82.5 Å³ per formula unit, relative energy 1.2 kcal/mol; a = 3.277 Å, b = 9.554 Å, c = 10.687 Å, α = 88.3 °, β = 83.4 °, γ = 83.5 °
   Mg: 6 O at 2.00–2.33 Å
   Ag: 4 to 6 O at 1.93–2.64 Å
   O: 2 to 3 Ag at 1.93–2.64 Å, 1 to 2 Mg at 2.00–2.33 Å
f) P1, 84.8 Å³ per formula unit, relative energy 18.6 kcal/mol; a = 6.088 Å, b = 6.439 Å, c = 14.456 Å, α = 83.9 °, β = 87.3 °, γ = 64.5 °
   Mg: 4 to 6 O at 1.99–2.18 Å
   Ag: 4 to 6 O at 1.97–2.66 Å
   O: 2 to 4 Ag at 1.97–2.66 Å, 0 to 2 Mg at 1.99–2.18 Å
g) I4_1, 78.1 Å³ per formula unit, relative energy 0.0 kcal/mol; a = 5.603 Å, c = 9.948 Å
   Mg: 8 O at 2.15–2.50 Å
   Ag: 4 O at 1.98 Å
   O: 2 Ag at 1.98 Å, 2 Mg at 2.15–2.50 Å
h) P1, 84.7 Å³ per formula unit, relative energy 18.4 kcal/mol; a = 6.073 Å, b = 6.491 Å, c = 19.125 Å, α = 94.0 °, β = 93.7 °, γ = 115.1 °
   Mg: 4 to 6 O at 1.95–2.21 Å
   Ag: 4 to 6 O at 1.95–2.76 Å
   O: 2 to 5 Ag at 1.95–2.76 Å, 0 to 2 Mg at 1.95–2.21 Å

Polymorphs of Mg2Ag (±1.9 kJ/mol)

1) Cmcm, 57.5 Å³ per formula unit, energy above the lowest 4.1 kJ/mol; a = 3.381 Å, b = 14.299 Å, c = 4.758 Å
   Mg (0.500, 0.764, 0.250): 4 Ag at 2.78–3.52 Å, 10 Mg at 2.94–3.38 Å
   Mg (0.000, 0.576, 0.250): 6 Ag at 2.83–2.92 Å, 8 Mg at 3.17–3.38 Å
   Ag (0.000, 0.918, 0.250): 10 Mg at 2.78–3.52 Å, 4 Ag at 3.35–3.38 Å
2) I4/mmm, 57.7 Å³ per formula unit, energy above the lowest 0.0 kJ/mol; a = 3.354 Å, c = 10.265 Å
   Mg (0.000, 0.000, 0.151): 4 Ag at 2.83 Å, 9 Mg at 3.10–3.35 Å
   Ag (0.500, 0.500, 0.000): 8 Mg at 2.83 Å, 4 Ag at 3.35 Å

Polymorphs of Ag4MgO6 (±1.7 kcal/mol)

a) R3m, 156.7 Å³ per formula unit, energy above the lowest 12.2 kcal/mol; a = 6.218 Å, c = 14.045 Å
   Mg: 6 O at 2.14–2.24 Å
   Ag: 4 to 6 O at 1.97–2.49 Å
   O: 3 Ag at 1.97–2.49 Å, 1 Mg at 2.14–2.24 Å
b) P1, 136.1 Å³ per formula unit, energy above the lowest 27.0 kcal/mol; a = 4.091 Å, b = 5.754 Å, c = 6.441 Å, α = 79.5 °, β = 74.4 °, γ = 69.5 °
   Mg: 6 O at 1.99–2.20 Å
   Ag: 5 to 6 O at 1.98–2.74 Å
   O: 0 to 2 Mg at 1.99–2.20 Å, 3 to 4 Ag at 1.98–2.74 Å
c) R-3m, 172.8 Å³ per formula unit, energy above the lowest 0.0 kcal/mol; a = 6.719 Å, c = 13.262 Å
   Mg: 6 O at 2.07 Å
   Ag: 4 to 6 O at 1.99–2.46 Å
   O: 3 Ag at 1.99–2.46 Å, 1 Mg at 2.07 Å

MgXAg2 (Fm-3m), X = Dy, Er, Tm and Lu (±0.05 eV per atom)

compound,a (Å),volume per formula unit (Å³),X–Ag distance (Å),formation energy from the elements (eV per formula unit)
MgDyAg2,6.926,83.1,3.00,−1.05
MgErAg2,6.885,81.6,2.98,−1.07
MgTmAg2,6.876,81.3,2.98,−1.06
MgLuAg2,6.834,79.8,2.96,−0.98

Polymorphs of MgAg5 (±0.9 kcal/mol)

A) R32, 101.7 Å³ per formula unit, relative energy 0.4 kcal/mol; a = 4.987 Å, c = 14.171 Å
   Mg (0.000, 0.000, 0.500): 12 Ag at 2.88 Å
   Ag (0.333, 0.335, 0.667): 10 Ag at 2.87–2.90 Å, 2 Mg at 2.89 Å
   Ag (0.667, 0.333, 0.501): 9 Ag at 2.88–2.90 Å, 3 Mg at 2.88 Å
B) P-62m, 101.7 Å³ per formula unit, relative energy 0.0 kcal/mol; a = 4.991 Å, c = 4.717 Å
   Mg (0.000, 0.000, 0.000): 12 Ag at 2.88 Å
   Ag (0.667, 0.333, 0.000): 9 Ag at 2.88 Å, 3 Mg at 2.88 Å
   Ag (0.333, 0.000, 0.500): 10 Ag at 2.88 Å, 2 Mg at 2.89 Å